## Relaxed crystal structure (calculated, machine-learned potential, ±3 kJ/mol per atom)

Ni3B2O6
Space group Pnnm (No. 58), 22 atoms in the conventional cell
Cell: a = 4.440 Å, b = 5.370 Å, c = 8.269 Å
Ni ×2 at 0.5000 0.5000 0.5000; neighbours 6 O at 2.06 Å
Ni ×4 at 0.5000 0.0000 0.6840; neighbours 6 O at 2.02–2.11 Å
B ×4 at 0.5431 0.2548 0.0000; neighbours 3 O at 1.37–1.39 Å
O ×4 at 0.2462 0.3251 0.0000; neighbours 1 B at 1.37 Å, 3 Ni at 2.06–2.10 Å
O ×8 at 0.7023 0.2013 0.1406; neighbours 1 B at 1.39 Å, 3 Ni at 2.02–2.11 Å
Volume 98.6 Å³ per formula unit, formation energy -2061 kJ/mol